Crystal structures (calculated, from a machine-learned potential, ±0.05 eV per atom)

### CsMg14TiO16
Space group Pm (No. 6), 32 atoms in the conventional cell
Cell: a = 8.275 Å, b = 4.115 Å, c = 11.745 Å, β = 90.50 °
Cs ×1 at 0.9943 0.0000 0.4479; neighbours 5 O at 2.74–3.49 Å
Mg ×1 at 0.5011 0.0000 0.9684; neighbours 6 O at 2.03–2.20 Å
Mg ×1 at 0.4967 0.0000 0.6063; neighbours 5 O at 1.94–2.22 Å
Mg ×1 at 0.0035 0.5000 0.1535; neighbours 5 O at 2.05 Å
Mg ×1 at 0.9987 0.5000 0.7684; neighbours 6 O at 1.95–2.48 Å
Mg ×1 at 0.5034 0.5000 0.1515; neighbours 5 O at 2.06–2.09 Å
Mg ×1 at 0.4989 0.5000 0.7845; neighbours 6 O at 2.05–2.23 Å
Mg ×1 at 0.2539 0.5000 0.9675; neighbours 6 O at 2.05–2.26 Å
Mg ×1 at 0.2422 0.5000 0.6085; neighbours 5 O at 2.03–2.15 Å
Mg ×1 at 0.7485 0.5000 0.9675; neighbours 6 O at 2.05–2.26 Å
Mg ×1 at 0.7512 0.5000 0.6087; neighbours 5 O at 2.03–2.15 Å
Mg ×1 at 0.2586 0.0000 0.1522; neighbours 5 O at 2.03–2.11 Å
Mg ×1 at 0.2474 0.0000 0.7758; neighbours 6 O at 2.02–2.36 Å
Mg ×1 at 0.7483 0.0000 0.1519; neighbours 5 O at 2.03–2.11 Å
Mg ×1 at 0.7501 0.0000 0.7760; neighbours 6 O at 2.02–2.35 Å
Ti ×1 at 0.0013 0.0000 0.9692; neighbours 6 O at 1.88–2.13 Å
O ×1 at 0.2515 0.0000 0.9764; neighbours 5 Mg at 2.06–2.36 Å, 1 Ti at 2.07 Å
O ×1 at 0.2620 0.0000 0.6045; neighbours 4 Mg at 1.94–2.06 Å, 1 Cs at 2.87 Å
O ×1 at 0.7511 0.0000 0.9763; neighbours 5 Mg at 2.06–2.35 Å, 1 Ti at 2.07 Å
O ×1 at 0.7313 0.0000 0.6047; neighbours 4 Mg at 1.94–2.06 Å, 1 Cs at 2.86 Å
O ×1 at 0.2518 0.5000 0.1601; neighbours 5 Mg at 2.05–2.26 Å
O ×1 at 0.2454 0.5000 0.7918; neighbours 6 Mg at 2.06–2.15 Å
O ×1 at 0.7554 0.5000 0.1603; neighbours 5 Mg at 2.06–2.26 Å
O ×1 at 0.7526 0.5000 0.7918; neighbours 6 Mg at 2.06–2.15 Å
O ×1 at 0.0013 0.5000 0.9792; neighbours 4 Mg at 2.05–2.48 Å, 2 Ti at 2.06 Å
O ×1 at 0.9966 0.5000 0.6022; neighbours 3 Mg at 1.95–2.03 Å, 2 Cs at 2.74 Å
O ×1 at 0.5013 0.5000 0.9740; neighbours 6 Mg at 2.05–2.23 Å
O ×1 at 0.4968 0.5000 0.6103; neighbours 5 Mg at 2.05–2.11 Å
O ×1 at 0.0035 0.0000 0.1508; neighbours 4 Mg at 2.06–2.11 Å, 1 Ti at 2.13 Å, 1 Cs at 3.49 Å
O ×1 at 0.9992 0.0000 0.8090; neighbours 1 Ti at 1.88 Å, 4 Mg at 2.09–2.11 Å
O ×1 at 0.5035 0.0000 0.1555; neighbours 5 Mg at 2.03–2.20 Å
O ×1 at 0.4990 0.0000 0.7953; neighbours 6 Mg at 2.03–2.22 Å
Volume 400.0 Å³ per formula unit, formation energy -92.19 eV per formula unit

### Rb2TmAuCl6
Space group Fm-3m (No. 225), 40 atoms in the conventional cell
Cell: a = 10.513 Å
Rb ×8 at 0.2500 0.7500 0.2500; neighbours 12 Cl at 3.72 Å
Tm ×4 at 0.0000 0.5000 0.5000; neighbours 6 Cl at 2.57 Å
Au ×4 at 0.0000 0.5000 0.0000; neighbours 6 Cl at 2.68 Å
Cl ×24 at 0.2447 0.0000 0.0000; neighbours 1 Tm at 2.57 Å, 1 Au at 2.68 Å, 4 Rb at 3.72 Å
Volume 290.5 Å³ per formula unit, formation energy -19.34 eV per formula unit

### Er2Rh3Ge5
Space group C2/c (No. 15), 40 atoms in the conventional cell
Cell: a = 11.223 Å, b = 12.009 Å, c = 5.783 Å, β = 118.35 °
Er ×8 at 0.2700 0.1385 0.2657; neighbours 10 Ge at 2.97–3.33 Å, 7 Rh at 3.11–3.63 Å, 4 Er at 3.94–4.41 Å
Ge ×8 at 0.8298 0.0952 0.8293; neighbours 3 Rh at 2.37–2.53 Å, 2 Ge at 2.64 Å, 4 Er at 2.97–3.25 Å
Ge ×4 at 0.5000 0.7073 0.2500; neighbours 3 Rh at 2.39–2.47 Å, 2 Ge at 2.64 Å, 4 Er at 3.10–3.33 Å
Ge ×4 at 0.5000 0.0119 0.2500; neighbours 4 Rh at 2.44–2.47 Å, 4 Er at 3.03–3.30 Å
Ge ×4 at 0.5000 0.2784 0.2500; neighbours 3 Rh at 2.50–2.68 Å, 2 Ge at 2.65 Å, 4 Er at 3.12–3.24 Å
Rh ×4 at 0.5000 0.5017 0.2500; neighbours 6 Ge at 2.46–2.68 Å, 2 Rh at 2.89 Å, 4 Er at 3.41–3.51 Å
Rh ×8 at 0.5973 0.8571 0.1239; neighbours 5 Ge at 2.37–2.50 Å, 5 Er at 3.11–3.63 Å, 1 Rh at 3.15 Å
Volume 171.5 Å³ per formula unit, formation energy -8.37 eV per formula unit

### WN
Space group Pmmn (No. 59), 4 atoms in the conventional cell, origin choice 2
Cell: a = 2.842 Å, b = 4.143 Å, c = 3.396 Å
W ×2 at 0.2500 0.2500 0.1715; neighbours 6 N at 2.14–2.22 Å, 6 W at 2.77–2.84 Å
N ×2 at 0.2500 0.7500 0.3317; neighbours 6 W at 2.14–2.22 Å
Volume 20.0 Å³ per formula unit, formation energy 0.03 eV per formula unit

### CeAuGe
Space group P6_3mc (No. 186), 6 atoms in the conventional cell
Cell: a = 4.439 Å, c = 7.895 Å
Ce ×2 at 0.0000 0.0000 0.5053; neighbours 6 Ge at 3.10–3.38 Å, 6 Au at 3.16–3.31 Å, 8 Ce at 3.95–4.44 Å
Ge ×2 at 0.3333 0.6667 0.7269; neighbours 3 Au at 2.59 Å, 6 Ce at 3.10–3.38 Å
Au ×2 at 0.6667 0.3333 0.7709; neighbours 3 Ge at 2.59 Å, 6 Ce at 3.16–3.31 Å
Volume 67.4 Å³ per formula unit, formation energy -2.71 eV per formula unit

### Mg4Si3
Space group P1 (No. 1), 14 atoms in the conventional cell
Cell: a = 6.131 Å, b = 7.111 Å, c = 7.304 Å, α = 67.51 °, β = 88.29 °, γ = 71.83 °
Mg ×1 at 0.9361 0.8019 0.2350; neighbours 5 Si at 2.64–2.88 Å, 6 Mg at 3.10–3.32 Å
Mg ×1 at 0.7262 0.1603 0.8202; neighbours 4 Si at 2.75–2.86 Å, 5 Mg at 3.10–3.49 Å
Mg ×1 at 0.3550 0.3516 0.3885; neighbours 5 Si at 2.63–3.14 Å, 7 Mg at 2.94–3.49 Å
Mg ×1 at 0.0591 0.0273 0.5187; neighbours 5 Si at 2.66–3.05 Å, 7 Mg at 3.13–3.31 Å
Mg ×1 at 0.6288 0.8690 0.5811; neighbours 5 Si at 2.76–3.02 Å, 7 Mg at 3.07–3.36 Å
Mg ×1 at 0.1255 0.5206 0.6786; neighbours 4 Si at 2.58–2.79 Å, 5 Mg at 2.94–3.23 Å
Mg ×1 at 0.2813 0.1415 0.1037; neighbours 4 Si at 2.67–2.82 Å, 5 Mg at 3.10–3.38 Å
Mg ×1 at 0.4102 0.6996 0.0086; neighbours 4 Si at 2.65–3.03 Å, 4 Mg at 3.02–3.33 Å
Si ×1 at 0.3119 0.1049 0.7533; neighbours 7 Mg at 2.63–2.77 Å
Si ×1 at 0.8994 0.4254 0.1936; neighbours 3 Si at 2.39–2.45 Å, 5 Mg at 2.81–3.03 Å
Si ×1 at 0.6861 0.1974 0.1890; neighbours 1 Si at 2.39 Å, 6 Mg at 2.64–3.02 Å
Si ×1 at 0.9678 0.7156 0.9127; neighbours 1 Si at 2.43 Å, 6 Mg at 2.58–3.05 Å
Si ×1 at 0.7543 0.4989 0.4843; neighbours 2 Si at 2.43–2.45 Å, 5 Mg at 2.75–3.14 Å
Si ×1 at 0.3584 0.7364 0.3826; neighbours 1 Si at 2.43 Å, 7 Mg at 2.67–2.84 Å
Volume 139.0 Å³ per formula unit, formation energy -0.05 eV per formula unit

---

Crystal structures (±0.05 eV/atom)

### Ce3Cl
Space group Pm-3m (No. 221), 4 atoms in the conventional cell
Cell: a = 4.584 Å
Ce ×3 at 0.5000 0.0000 0.0000; neighbours 4 Cl at 3.24 Å
Cl ×1 at 0.5000 0.5000 0.5000; neighbours 12 Ce at 3.24 Å
Volume 96.3 Å³ per formula unit, formation energy -0.283 eV/atom
Same arrangement of atoms: Mn3I

---

### Be3Si
Space group I4/mmm (No. 139), 8 atoms in the conventional cell
Cell: a = 3.392 Å, c = 6.830 Å
Be ×4 at 0.5000 0.0000 0.7500; neighbours 4 Be at 2.40 Å, 4 Si at 2.41 Å
Be ×2 at 0.5000 0.5000 0.0000; neighbours 4 Si at 2.40 Å
Si ×2 at 0.5000 0.5000 0.5000; neighbours 12 Be at 2.40 Å
Volume 39.3 Å³ per formula unit, formation energy 0.293 eV/atom